## Polymorphs of Ba2SrMgWO6 (calculated, ±7 kJ/mol)

a) P1, 172.4 Å³ per formula unit, energy above the lowest 0.0 kJ/mol; a = 5.875 Å, b = 5.903 Å, c = 6.523 Å, α = 67.2 °, β = 63.8 °, γ = 60.4 °
   Ba: 9 O at 2.63–3.31 Å
   Sr: 6 O at 2.34–2.52 Å
   Mg: 4 O at 2.03–2.08 Å
   W: 6 O at 1.92–2.16 Å
   O: 0 to 1 Mg at 2.03–2.08 Å, 1 W at 1.92–2.16 Å, 1 Sr at 2.34–2.52 Å, 3 Ba at 2.63–3.31 Å
b) P1, 175.7 Å³ per formula unit, energy above the lowest 47.0 kJ/mol; a = 5.584 Å, b = 5.844 Å, c = 6.474 Å, α = 113.2 °, β = 111.4 °, γ = 93.4 °
   Ba: 7 to 8 O at 2.51–3.59 Å
   Sr: 6 O at 2.40–2.75 Å
   Mg: 5 O at 2.00–2.18 Å
   W: 6 O at 2.02–2.12 Å
   O: 1 W at 2.02–2.12 Å, 0 to 1 Mg at 2.00–2.18 Å, 1 Sr at 2.40–2.75 Å, 2 to 4 Ba at 2.51–3.59 Å


## Polymorphs of Sr3W2N4 (±7 meV/atom)

1) P-1, 153.5 Å³ per formula unit, relative energy 0 meV/atom; a = 5.968 Å, b = 9.929 Å, c = 10.410 Å, α = 92.7 °, β = 94.6 °, γ = 90.2 °
   Sr: 4 to 6 N at 2.49–3.37 Å
   W: 4 N at 1.91–2.20 Å, 2 W at 2.71–2.78 Å
   N: 2 W at 1.91–2.20 Å, 4 to 5 Sr at 2.49–3.37 Å
2) P-1, 166.2 Å³ per formula unit, relative energy 80 meV/atom; a = 6.376 Å, b = 6.446 Å, c = 8.304 Å, α = 86.3 °, β = 77.5 °, γ = 88.9 °
   Sr: 4 to 5 N at 2.49–2.97 Å
   W: 4 N at 1.92–2.13 Å, 1 W at 2.67–2.87 Å
   N: 2 W at 1.92–2.13 Å, 3 to 4 Sr at 2.49–2.97 Å


## Polymorphs of Sr3WO6

1) R-3, 157.7 Å³ per formula unit, relative energy 28 meV/atom; a = 9.781 Å, c = 11.420 Å
   Sr: 6 O at 2.45–2.57 Å
   W: 6 O at 1.93 Å
   O: 1 W at 1.93 Å, 3 Sr at 2.45–2.57 Å

2) P1, 140.8 Å³ per formula unit, relative energy 0 meV/atom; a = 10.069 Å, b = 10.075 Å, c = 10.113 Å, α = 80.5 °, β = 71.3 °, γ = 60.4 °
   Sr: 7 to 10 O at 2.34–3.38 Å
   W: 6 O at 1.84–2.04 Å
   O: 1 W at 1.84–2.04 Å, 3 to 5 Sr at 2.34–3.38 Å

3) P2_1/c, 145.5 Å³ per formula unit, relative energy 9 meV/atom; a = 5.792 Å, b = 6.049 Å, c = 10.117 Å, β = 124.8 °
   Sr: 6 to 8 O at 2.41–3.06 Å
   W: 6 O at 1.92–1.94 Å
   O: 1 W at 1.92–1.94 Å, 3 to 4 Sr at 2.41–3.06 Å

4) Cc, 141.1 Å³ per formula unit, relative energy 1 meV/atom; a = 10.017 Å, b = 17.603 Å, c = 10.128 Å, β = 108.6 °
   Sr: 7 to 10 O at 2.36–3.38 Å
   W: 6 O at 1.84–2.00 Å
   O: 1 W at 1.84–2.00 Å, 3 to 5 Sr at 2.36–3.38 Å


## Polymorphs of Sr2CuWO6 (±6 kJ/mol)

a) I4/mmm, 123.2 Å³ per formula unit, relative energy 13.6 kJ/mol
   Sr: 12 O at 2.73–2.83 Å
   Cu: 6 O at 1.95–2.24 Å
   W: 6 O at 1.90 Å
   O: 1 W at 1.90 Å, 1 Cu at 1.95 Å, 4 Sr at 2.83 Å
   O: 1 W at 1.90 Å, 1 Cu at 2.24 Å, 4 Sr at 2.73 Å

b) I4/m, 122.4 Å³ per formula unit, relative energy 0.0 kJ/mol
   Sr: 12 O at 2.62–3.09 Å
   Cu: 6 O at 1.97–2.30 Å
   W: 6 O at 1.91 Å
   O: 1 W at 1.91 Å, 1 Cu at 1.97 Å, 4 Sr at 2.62–3.09 Å
   O: 1 W at 1.91 Å, 1 Cu at 2.30 Å, 4 Sr at 2.70 Å


## Polymorphs of Mg14TiW (±2 kcal/mol)

A) P-6m2, 335.8 Å³ per formula unit, relative energy 13.1 kcal/mol; a = 6.253 Å, c = 9.917 Å
   Mg: 10 to 12 Mg at 2.98–3.28 Å, 0 to 2 Ti at 3.07–3.13 Å, 0 to 2 W at 2.96–3.13 Å
   Ti: 12 Mg at 3.07–3.13 Å
   W: 12 Mg at 2.96–3.13 Å

B) Amm2, 336.2 Å³ per formula unit, relative energy 0.0 kcal/mol; a = 10.059 Å, b = 6.067 Å, c = 11.019 Å
   Mg: 8 to 12 Mg at 2.98–3.25 Å, 0 to 2 Ti at 2.99–3.16 Å, 0 to 2 W at 2.92–3.16 Å
   Ti: 10 Mg at 2.99–3.16 Å, 2 W at 3.03 Å
   W: 10 Mg at 2.92–3.16 Å, 2 Ti at 3.03 Å


## Polymorphs of Ti2WAl (±3 kJ/mol)

1) Fm-3m, 63.6 Å³ per formula unit, energy above the lowest 2.2 kJ/mol; a = 6.335 Å
   Ti (0.250, 0.250, 0.750): 4 W at 2.74 Å, 4 Al at 2.74 Å, 6 Ti at 3.17 Å
   Al (0.000, 0.500, 0.500): 8 Ti at 2.74 Å, 6 W at 3.17 Å
   W (0.000, 0.000, 0.500): 8 Ti at 2.74 Å, 6 Al at 3.17 Å

2) P4/mmm, 63.4 Å³ per formula unit, energy above the lowest 0.0 kJ/mol; a = 4.345 Å, c = 3.359 Å
   Ti (0.500, 0.000, 0.500): 4 W at 2.75 Å, 4 Al at 2.75 Å, 6 Ti at 3.07–3.36 Å
   Al (0.000, 0.000, 0.000): 8 Ti at 2.75 Å, 4 W at 3.07 Å
   W (0.500, 0.500, 0.000): 8 Ti at 2.75 Å, 4 Al at 3.07 Å, 2 W at 3.36 Å